## Crystal structures (computed, from a machine-learned potential, ±0.03 eV/atom)

DyP3O9
Space group P2_1/m (No. 11), 52 atoms in the conventional cell
Cell: a = 6.989 Å, b = 9.691 Å, c = 11.017 Å, β = 91.76 °
Dy ×2 at 0.1882 0.2500 0.0178; neighbours 6 O at 2.24–2.26 Å
Dy ×2 at 0.3297 0.2500 0.5357; neighbours 6 O at 2.23–2.28 Å
P ×4 at 0.1714 0.4668 0.2839; neighbours 4 O at 1.48–1.60 Å
P ×2 at 0.1823 0.7500 0.3723; neighbours 4 O at 1.48–1.59 Å
P ×4 at 0.2348 0.4906 0.7667; neighbours 4 O at 1.48–1.59 Å
P ×2 at 0.3227 0.7500 0.8939; neighbours 4 O at 1.48–1.59 Å
O ×2 at 0.0127 0.2500 0.5781; neighbours 1 P at 1.48 Å, 1 Dy at 2.28 Å
O ×4 at 0.0520 0.9497 0.6943; neighbours 2 P at 1.59 Å
O ×2 at 0.1260 0.7500 0.9408; neighbours 1 P at 1.48 Å, 1 Dy at 2.26 Å
O ×4 at 0.1723 0.4173 0.8772; neighbours 1 P at 1.49 Å, 1 Dy at 2.24 Å
O ×4 at 0.2017 0.8717 0.2768; neighbours 2 P at 1.58 Å
O ×4 at 0.2181 0.0894 0.1635; neighbours 1 P at 1.48 Å, 1 Dy at 2.24 Å
O ×4 at 0.2702 0.4100 0.3938; neighbours 1 P at 1.48 Å, 1 Dy at 2.23 Å
O ×4 at 0.3499 0.8744 0.8018; neighbours 2 P at 1.58 Å
O ×4 at 0.3526 0.4142 0.6798; neighbours 1 P at 1.48 Å, 1 Dy at 2.25 Å
O ×2 at 0.3482 0.7500 0.4597; neighbours 1 P at 1.48 Å, 1 Dy at 2.25 Å
O ×2 at 0.4878 0.7500 0.9815; neighbours 1 P at 1.48 Å, 1 Dy at 2.26 Å
Volume 186.4 Å³ per formula unit, formation energy -2.847 eV/atom

---

DyP5O14
Space group C2/c (No. 15), 160 atoms in the conventional cell
Cell: a = 12.856 Å, b = 12.736 Å, c = 12.402 Å, β = 91.29 °
Dy ×4 at 0.5000 0.9787 0.2500; neighbours 8 O at 2.31–2.36 Å
Dy ×4 at 0.5000 0.5304 0.2500; neighbours 8 O at 2.28–2.38 Å
P ×8 at 0.3528 0.0341 0.0013; neighbours 4 O at 1.46–1.63 Å
P ×8 at 0.3511 0.1680 0.3978; neighbours 4 O at 1.46–1.56 Å
P ×8 at 0.4753 0.3474 0.4677; neighbours 4 O at 1.46–1.63 Å
P ×8 at 0.3210 0.2501 0.7403; neighbours 4 O at 1.47–1.62 Å
P ×8 at 0.1817 0.1383 0.8915; neighbours 4 O at 1.46–1.56 Å
O ×8 at 0.4234 0.9345 0.4149; neighbours 1 P at 1.48 Å, 1 Dy at 2.36 Å
O ×8 at 0.4756 0.6017 0.0736; neighbours 1 P at 1.46 Å, 1 Dy at 2.38 Å
O ×8 at 0.4135 0.7615 0.9798; neighbours 2 P at 1.56–1.61 Å
O ×8 at 0.3685 0.3516 0.7678; neighbours 1 P at 1.47 Å, 1 Dy at 2.28 Å
O ×8 at 0.8475 0.0502 0.6778; neighbours 1 P at 1.46 Å, 1 Dy at 2.37 Å
O ×8 at 0.4113 0.8711 0.8083; neighbours 1 P at 1.46 Å, 1 Dy at 2.35 Å
O ×8 at 0.3839 0.8430 0.2176; neighbours 1 P at 1.47 Å, 1 Dy at 2.31 Å
O ×8 at 0.2407 0.2289 0.8358; neighbours 2 P at 1.55–1.61 Å
O ×8 at 0.3049 0.0815 0.4722; neighbours 2 P at 1.56–1.63 Å
O ×8 at 0.3848 0.9632 0.6152; neighbours 1 P at 1.46 Å, 1 Dy at 2.33 Å
O ×8 at 0.5611 0.5987 0.6317; neighbours 1 P at 1.48 Å, 1 Dy at 2.35 Å
O ×8 at 0.2490 0.8956 0.4922; neighbours 2 P at 1.56–1.61 Å
O ×8 at 0.2564 0.7623 0.8638; neighbours 2 P at 1.56–1.62 Å
O ×8 at 0.5909 0.6992 0.9450; neighbours 2 P at 1.56–1.63 Å
Volume 253.8 Å³ per formula unit, formation energy -2.666 eV/atom

---

DyZr9Si9PO40
Space group C222 (No. 21), 240 atoms in the conventional cell
Cell: a = 5.953 Å, b = 9.365 Å, c = 46.971 Å
Dy ×4 at 0.2500 0.7500 0.4479; neighbours 8 O at 2.23–2.37 Å
Zr ×4 at 0.2500 0.7500 0.6536; neighbours 8 O at 2.11–2.27 Å
Zr ×4 at 0.7500 0.7500 0.7525; neighbours 8 O at 2.13–2.26 Å
Zr ×4 at 0.5000 0.5000 0.3960; neighbours 8 O at 2.11–2.27 Å
Zr ×4 at 0.7500 0.2500 0.8515; neighbours 8 O at 2.13–2.26 Å
Zr ×2 at 0.5000 0.0000 0.5000; neighbours 8 O at 2.21–2.23 Å
Zr ×4 at 0.2500 0.2500 0.9505; neighbours 8 O at 2.13–2.26 Å
Zr ×4 at 0.5000 0.0000 0.7029; neighbours 8 O at 2.13–2.26 Å
Zr ×4 at 0.0000 0.0000 0.8019; neighbours 8 O at 2.13–2.26 Å
Zr ×4 at 0.5000 0.0000 0.9010; neighbours 8 O at 2.13–2.26 Å
Zr ×2 at 0.5000 0.5000 0.0000; neighbours 8 O at 2.13–2.26 Å
Si ×4 at 0.5000 0.0000 0.3958; neighbours 4 O at 1.62 Å
Si ×2 at 0.0000 0.0000 0.5000; neighbours 4 O at 1.63 Å
Si ×4 at 0.0000 0.0000 0.7030; neighbours 4 O at 1.62 Å
Si ×4 at 0.2500 0.2500 0.6532; neighbours 4 O at 1.62 Å
Si ×4 at 0.5000 0.0000 0.8019; neighbours 4 O at 1.62 Å
Si ×4 at 0.2500 0.7500 0.7524; neighbours 4 O at 1.62 Å
Si ×4 at 0.0000 0.0000 0.9010; neighbours 4 O at 1.62 Å
Si ×4 at 0.2500 0.2500 0.8515; neighbours 4 O at 1.62 Å
Si ×2 at 0.5000 0.0000 0.0000; neighbours 4 O at 1.62 Å
Si ×4 at 0.2500 0.7500 0.9505; neighbours 4 O at 1.62 Å
P ×4 at 0.7500 0.7500 0.4483; neighbours 4 O at 1.53 Å
O ×8 at 0.3205 0.0939 0.3776; neighbours 1 Si at 1.63 Å, 2 Zr at 2.11–2.27 Å
O ×8 at 0.6867 0.0875 0.4137; neighbours 1 Si at 1.62 Å, 1 Zr at 2.20 Å, 1 Dy at 2.24 Å
O ×8 at 0.8133 0.0896 0.4821; neighbours 1 Si at 1.63 Å, 1 Zr at 2.21 Å, 1 Dy at 2.23 Å
O ×8 at 0.5914 0.8411 0.4666; neighbours 1 P at 1.54 Å, 1 Zr at 2.23 Å, 1 Dy at 2.37 Å
O ×8 at 0.4073 0.3411 0.4299; neighbours 1 P at 1.53 Å, 1 Zr at 2.25 Å, 1 Dy at 2.37 Å
O ×8 at 0.8201 0.0917 0.6848; neighbours 1 Si at 1.62 Å, 2 Zr at 2.13–2.26 Å
O ×8 at 0.1802 0.0918 0.7212; neighbours 1 Si at 1.62 Å, 2 Zr at 2.13–2.26 Å
O ×8 at 0.5707 0.8416 0.6715; neighbours 1 Si at 1.62 Å, 2 Zr at 2.13–2.26 Å
O ×8 at 0.3200 0.0918 0.7837; neighbours 1 Si at 1.62 Å, 2 Zr at 2.13–2.26 Å
O ×8 at 0.4304 0.3424 0.6349; neighbours 1 Si at 1.62 Å, 2 Zr at 2.11–2.27 Å
O ×8 at 0.6801 0.0918 0.8202; neighbours 1 Si at 1.62 Å, 2 Zr at 2.13–2.26 Å
O ×8 at 0.5700 0.3418 0.7706; neighbours 1 Si at 1.62 Å, 2 Zr at 2.13–2.26 Å
O ×8 at 0.8199 0.0918 0.8827; neighbours 1 Si at 1.62 Å, 2 Zr at 2.13–2.26 Å
O ×8 at 0.4300 0.8418 0.7341; neighbours 1 Si at 1.62 Å, 2 Zr at 2.13–2.26 Å
O ×8 at 0.1800 0.0918 0.9192; neighbours 1 Si at 1.62 Å, 2 Zr at 2.13–2.26 Å
O ×8 at 0.5699 0.8418 0.8697; neighbours 1 Si at 1.62 Å, 2 Zr at 2.13–2.26 Å
O ×8 at 0.3199 0.0918 0.9818; neighbours 1 Si at 1.62 Å, 2 Zr at 2.13–2.26 Å
O ×8 at 0.4300 0.3418 0.8332; neighbours 1 Si at 1.62 Å, 2 Zr at 2.13–2.26 Å
O ×8 at 0.5699 0.3418 0.9687; neighbours 1 Si at 1.62 Å, 2 Zr at 2.13–2.26 Å
O ×8 at 0.4300 0.8418 0.9322; neighbours 1 Si at 1.62 Å, 2 Zr at 2.13–2.26 Å
Volume 654.7 Å³ per formula unit, formation energy -3.507 eV/atom

---

ZnDyPO
Space group R-3m (No. 166), 24 atoms in the conventional cell
Cell: a = 3.877 Å, c = 30.126 Å
Dy ×6 at 0.0000 0.0000 0.3799; neighbours 4 O at 2.25–2.31 Å, 3 P at 2.97 Å, 3 Zn at 3.53 Å
Zn ×6 at 0.6667 0.3333 0.5296; neighbours 4 P at 2.37–2.56 Å, 3 Zn at 2.86 Å, 3 Dy at 3.53 Å
P ×6 at 0.6667 0.3333 0.4447; neighbours 4 Zn at 2.37–2.56 Å, 3 Dy at 2.97 Å
O ×6 at 0.6667 0.3333 0.6387; neighbours 4 Dy at 2.25–2.31 Å
Volume 65.4 Å³ per formula unit, formation energy -2.082 eV/atom

---

## Polymorphs of DyAgPb (±1.9 kJ/mol)

1) P6_3mc, 70.9 Å³ per formula unit, energy above the lowest 0.0 kJ/mol; a = 4.716 Å, c = 7.367 Å
   Dy (0.000, 0.000, 0.508): 6 Ag at 3.07–3.55 Å, 6 Pb at 3.16–3.42 Å, 8 Dy at 3.68–4.72 Å
   Ag (0.667, 0.333, 0.317): 4 Pb at 2.80–3.02 Å, 6 Dy at 3.07–3.55 Å
   Pb (0.667, 0.333, 0.726): 4 Ag at 2.80–3.02 Å, 6 Dy at 3.16–3.42 Å

2) P-3m1, 75.3 Å³ per formula unit, energy above the lowest 88.0 kJ/mol; a = 4.788 Å, c = 7.584 Å
   Dy (0.000, 0.000, 0.784): 6 Pb at 3.16–3.92 Å, 6 Ag at 3.20–3.23 Å, 8 Dy at 3.28–4.79 Å
   Ag (0.667, 0.333, 0.996): 3 Ag at 2.77 Å, 1 Pb at 3.13 Å, 6 Dy at 3.20–3.23 Å
   Pb (0.333, 0.667, 0.417): 3 Pb at 3.04 Å, 1 Ag at 3.13 Å, 6 Dy at 3.16–3.92 Å

---

## Crystal structure (±0.05 eV/atom)

### Dy4PdGa12
Space group Im-3m (No. 229), 34 atoms in the conventional cell
Cell: a = 8.523 Å
Dy ×8 at 0.7500 0.7500 0.2500; neighbours 12 Ga at 3.01–3.04 Å, 2 Pd at 3.69 Å, 6 Dy at 4.26 Å
Ga ×12 at 0.0000 0.5000 0.2500; neighbours 8 Ga at 2.75–3.01 Å, 4 Dy at 3.01 Å
Ga ×12 at 0.0000 0.0000 0.7047; neighbours 1 Pd at 2.52 Å, 4 Ga at 2.75 Å, 4 Dy at 3.04 Å
Pd ×2 at 0.0000 0.0000 0.0000; neighbours 6 Ga at 2.52 Å, 8 Dy at 3.69 Å
Volume 309.5 Å³ per formula unit, formation energy -0.707 eV/atom

---

## Crystal structures (±0.05 eV per atom)

### DyPdGe2
Space group Immm (No. 71), 32 atoms in the conventional cell
Cell: a = 4.262 Å, b = 8.669 Å, c = 16.264 Å
Dy ×4 at 0.5000 0.0000 0.2015; neighbours 9 Ge at 2.97–3.64 Å, 6 Pd at 3.17–3.27 Å, 4 Dy at 3.90–4.26 Å
Dy ×4 at 0.0000 0.7435 0.5000; neighbours 4 Pd at 3.21 Å, 10 Ge at 3.23–3.36 Å, 6 Dy at 3.90–4.45 Å
Ge ×4 at 0.0000 0.0000 0.0741; neighbours 1 Ge at 2.41 Å, 2 Pd at 2.48 Å, 6 Dy at 2.97–3.23 Å
Ge ×8 at 0.5000 0.3499 0.1988; neighbours 3 Pd at 2.44–2.64 Å, 1 Ge at 2.60 Å, 4 Dy at 2.98–3.36 Å
Ge ×4 at 0.5000 0.0000 0.4252; neighbours 1 Ge at 2.43 Å, 2 Pd at 2.47 Å, 5 Dy at 3.31–3.64 Å
Pd ×8 at 0.5000 0.2495 0.3522; neighbours 5 Ge at 2.44–2.64 Å, 5 Dy at 3.17–3.27 Å
Volume 75.1 Å³ per formula unit, formation energy -3.39 eV per formula unit

---

### Ti4Te3N2
Space group Pnma (No. 62), 36 atoms in the conventional cell
Cell: a = 6.614 Å, b = 10.665 Å, c = 9.801 Å
Ti ×4 at 0.0891 0.2500 0.3900; neighbours 2 N at 2.11 Å, 1 Ti at 2.82 Å, 5 Te at 2.99–3.03 Å
Ti ×4 at 0.3015 0.2500 0.8972; neighbours 2 N at 1.87 Å, 2 Te at 2.72–2.76 Å, 1 Ti at 2.82 Å
Ti ×8 at 0.1963 0.4864 0.5558; neighbours 2 N at 1.95 Å, 4 Te at 2.82–2.97 Å, 1 Ti at 2.83 Å
Te ×4 at 0.3858 0.2500 0.6253; neighbours 5 Ti at 2.72–3.03 Å
Te ×8 at 0.0808 0.5704 0.8170; neighbours 5 Ti at 2.82–3.01 Å
N ×8 at 0.0387 0.6218 0.4709; neighbours 4 Ti at 1.87–2.11 Å
Volume 172.8 Å³ per formula unit, formation energy -8.48 eV per formula unit

---

### Ce2CdIn
Space group Fm-3m (No. 225), 16 atoms in the conventional cell
Cell: a = 7.720 Å
Ce ×8 at 0.2500 0.2500 0.7500; neighbours 4 In at 3.34 Å, 4 Cd at 3.34 Å, 6 Ce at 3.86 Å
Cd ×4 at 0.5000 0.0000 0.0000; neighbours 8 Ce at 3.34 Å
In ×4 at 0.0000 0.0000 0.0000; neighbours 8 Ce at 3.34 Å
Volume 115.0 Å³ per formula unit, formation energy -1.85 eV per formula unit